## Relaxed crystal structures (computed, ±1.2 kcal/mol per atom)

K3B3O10
Space group Pnma (No. 62), 64 atoms in the conventional cell
Cell: a = 8.286 Å, b = 8.488 Å, c = 13.995 Å
K ×4 at 0.5000 0.5000 0.5000; neighbours 10 O at 2.73–3.13 Å
K ×8 at 0.0179 0.5128 0.3002; neighbours 8 O at 2.63–3.23 Å
B ×4 at 0.8135 0.7500 0.4314; neighbours 4 O at 1.41–1.45 Å
B ×4 at 0.0825 0.7500 0.5163; neighbours 3 O at 1.30–1.43 Å
B ×4 at 0.2924 0.7500 0.3929; neighbours 3 O at 1.35–1.39 Å
O ×8 at 0.7294 0.8757 0.3818; neighbours 1 B at 1.45 Å, 3 K at 2.73–3.23 Å
O ×4 at 0.7150 0.7500 0.5158; neighbours 1 B at 1.44 Å, 2 K at 2.78 Å
O ×4 at 0.9834 0.7500 0.4332; neighbours 2 B at 1.41–1.42 Å, 2 K at 2.76 Å
O ×4 at 0.0331 0.7500 0.6045; neighbours 1 B at 1.30 Å, 2 K at 2.63 Å
O ×4 at 0.2487 0.7500 0.4885; neighbours 2 B at 1.39–1.43 Å, 2 K at 2.98 Å
O ×8 at 0.3225 0.8809 0.3417; neighbours 1 B at 1.35 Å, 3 K at 2.72–2.84 Å
O ×4 at 0.4444 0.7500 0.6611; neighbours 1 O at 1.21 Å, 4 K at 2.98–3.13 Å
O ×4 at 0.8191 0.7500 0.7948; neighbours 1 O at 1.21 Å, 2 K at 2.93 Å
Volume 246.1 Å³ per formula unit, formation energy -586 kcal/mol

---

SmY3
Space group Pm-3m (No. 221), 4 atoms in the conventional cell
Cell: a = 5.070 Å
Sm ×1 at 0.5000 0.5000 0.5000; neighbours 12 Y at 3.58 Å
Y ×3 at 0.5000 0.0000 0.0000; neighbours 4 Sm at 3.58 Å, 8 Y at 3.58 Å
Volume 130.3 Å³ per formula unit, formation energy 6 kcal/mol
Same arrangement of atoms: Mg3Zr, Ho3Er, Ti3Ag, Pm3Dy